Crystal structures (computed, ±5 kJ/mol per atom)

Li2FeF4
Space group Cmcm (No. 63), 28 atoms in the conventional cell
Cell: a = 5.544 Å, b = 8.572 Å, c = 6.317 Å
Li ×4 at 0.0000 0.6532 0.2500; neighbours 4 F at 1.80–1.84 Å
Li ×4 at 0.0000 0.0000 0.0000; neighbours 6 F at 1.95–2.13 Å
Fe ×4 at 0.0000 0.6710 0.7500; neighbours 4 F at 1.90–2.03 Å
F ×8 at 0.7432 0.9937 0.7500; neighbours 3 Li at 1.84–2.13 Å, 1 Fe at 2.03 Å
F ×8 at 0.0000 0.7730 0.0167; neighbours 2 Li at 1.80–1.95 Å, 1 Fe at 1.90 Å
Volume 75.1 Å³ per formula unit, formation energy -1870 kJ/mol

Mg6CdIn
Space group P-6m2 (No. 187), 8 atoms in the conventional cell
Cell: a = 6.287 Å, c = 5.089 Å
Mg ×3 at 0.9999 0.4999 0.0000; neighbours 2 In at 3.12 Å, 8 Mg at 3.13 Å, 2 Cd at 3.14 Å
Mg ×3 at 0.6710 0.8355 0.5000; neighbours 8 Mg at 3.10–3.18 Å, 2 Cd at 3.11 Å, 2 In at 3.14 Å
Cd ×1 at 0.0000 0.0000 0.0000; neighbours 12 Mg at 3.11–3.14 Å
In ×1 at 0.6667 0.3333 0.5000; neighbours 12 Mg at 3.12–3.14 Å
Volume 174.2 Å³ per formula unit, formation energy -58 kJ/mol
Same arrangement of atoms: SrMg6Ti, NaMg6Ti, LiMg6W

LiH21PN7S3
Space group P-1 (No. 2), 66 atoms in the conventional cell
Cell: a = 7.107 Å, b = 7.182 Å, c = 12.981 Å, α = 87.95 °, β = 88.83 °, γ = 73.78 °
Li ×2 at 0.4346 0.2221 0.0843; neighbours 4 N at 2.05–2.08 Å
P ×2 at 0.0450 0.8141 0.6977; neighbours 1 N at 1.69 Å, 3 S at 2.01–2.04 Å
H ×2 at 0.0833 0.2906 0.0627; neighbours 1 N at 1.02 Å
H ×2 at 0.1576 0.1511 0.9650; neighbours 1 N at 1.02 Å
H ×2 at 0.0388 0.7056 0.4665; neighbours 1 N at 1.03 Å
H ×2 at 0.0610 0.7376 0.3382; neighbours 1 N at 1.03 Å
H ×2 at 0.1096 0.5124 0.3911; neighbours 1 N at 1.03 Å
H ×2 at 0.1414 0.3794 0.9525; neighbours 1 N at 1.02 Å
H ×2 at 0.3603 0.0565 0.7942; neighbours 1 N at 1.02 Å
H ×2 at 0.2619 0.5591 0.1895; neighbours 1 N at 1.02 Å
H ×2 at 0.3275 0.3559 0.2545; neighbours 1 N at 1.02 Å
H ×2 at 0.2651 0.6511 0.4090; neighbours 1 N at 1.05 Å
H ×2 at 0.2319 0.7566 0.9300; neighbours 1 N at 1.02 Å
H ×2 at 0.1974 0.9342 0.5633; neighbours 1 N at 1.02 Å
H ×2 at 0.2453 0.8309 0.0460; neighbours 1 N at 1.02 Å
H ×2 at 0.3347 0.6033 0.0210; neighbours 1 N at 1.02 Å
H ×2 at 0.3786 0.3948 0.6333; neighbours 1 N at 1.02 Å
H ×2 at 0.4762 0.1511 0.8746; neighbours 1 N at 1.01 Å
H ×2 at 0.4439 0.3495 0.5128; neighbours 1 N at 1.01 Å
H ×2 at 0.3567 0.8133 0.6511; neighbours 1 N at 1.02 Å
H ×2 at 0.5205 0.1808 0.6015; neighbours 1 N at 1.02 Å
H ×2 at 0.4939 0.4646 0.2173; neighbours 1 N at 1.02 Å
H ×2 at 0.5968 0.0353 0.7773; neighbours 1 N at 1.02 Å
S ×2 at 0.1845 0.1624 0.3985; neighbours 1 P at 2.04 Å
S ×2 at 0.0076 0.9630 0.2048; neighbours 1 P at 2.02 Å
S ×2 at 0.1315 0.5550 0.7719; neighbours 1 P at 2.01 Å
N ×2 at 0.1813 0.2638 0.0029; neighbours 3 H at 1.02 Å, 1 Li at 2.05 Å
N ×2 at 0.1178 0.6509 0.4017; neighbours 4 H at 1.03–1.05 Å
N ×2 at 0.2302 0.8191 0.6145; neighbours 2 H at 1.02 Å, 1 P at 1.69 Å
N ×2 at 0.3701 0.4324 0.1952; neighbours 3 H at 1.02 Å, 1 Li at 2.08 Å
N ×2 at 0.4905 0.0339 0.8307; neighbours 3 H at 1.01 Å, 1 Li at 2.05 Å
N ×2 at 0.3215 0.7394 0.9920; neighbours 3 H at 1.02 Å, 1 Li at 2.06 Å
N ×2 at 0.4915 0.3258 0.5865; neighbours 3 H at 1.01 Å
Volume 317.9 Å³ per formula unit, formation energy -1332 kJ/mol

CdHgAsBr
Space group Pmma (No. 51), 16 atoms in the conventional cell
Cell: a = 10.893 Å, b = 4.672 Å, c = 9.473 Å
Cd ×4 at 0.5758 0.5000 0.2868; neighbours 2 As at 2.58 Å, 2 Br at 2.69–2.78 Å
Hg ×2 at 0.2500 0.0000 0.2661; neighbours 2 As at 2.48 Å, 2 Br at 3.30 Å
Hg ×2 at 0.0000 0.0000 0.0000; neighbours 2 As at 2.50 Å
As ×4 at 0.4774 0.0000 0.2624; neighbours 2 Hg at 2.48–2.50 Å, 2 Cd at 2.58 Å
Br ×2 at 0.2500 0.5000 0.5119; neighbours 2 Cd at 2.69 Å, 2 Hg at 3.30 Å
Br ×2 at 0.7500 0.5000 0.0723; neighbours 2 Cd at 2.78 Å
Volume 120.5 Å³ per formula unit, formation energy -161 kJ/mol

TaN
Space group P1 (No. 1), 100 atoms in the conventional cell
Cell: a = 10.581 Å, b = 10.800 Å, c = 10.838 Å, α = 87.53 °, β = 85.26 °, γ = 89.38 °
Ta: neighbours 3 to 8 N at 1.93–3.00 Å, 0 to 4 Ta at 2.76–2.90 Å
N: neighbours 4 to 6 Ta at 1.93–3.00 Å
Volume 24.7 Å³ per formula unit, formation energy -138 kJ/mol

Li2Fe3F8
Space group P2_1/c (No. 14), 52 atoms in the conventional cell
Cell: a = 6.470 Å, b = 8.965 Å, c = 11.095 Å, β = 90.93 °
Li ×4 at 0.0871 0.9594 0.6402; neighbours 4 F at 1.83–1.91 Å
Li ×4 at 0.3924 0.4175 0.6389; neighbours 4 F at 1.84–1.87 Å
Fe ×4 at 0.1180 0.8405 0.9499; neighbours 6 F at 1.98–2.19 Å
Fe ×4 at 0.2442 0.1712 0.8535; neighbours 5 F at 1.95–2.14 Å
Fe ×4 at 0.3924 0.5664 0.8791; neighbours 6 F at 1.98–2.17 Å
F ×4 at 0.0295 0.7576 0.6008; neighbours 1 Li at 1.90 Å, 2 Fe at 1.98–2.01 Å
F ×4 at 0.0930 0.6274 0.8741; neighbours 1 Li at 1.91 Å, 2 Fe at 2.01–2.09 Å
F ×4 at 0.1350 0.9661 0.8036; neighbours 1 Li at 1.83 Å, 2 Fe at 1.98–2.04 Å
F ×4 at 0.1877 0.4381 0.5214; neighbours 1 Li at 1.85 Å, 3 Fe at 2.14–2.19 Å
F ×4 at 0.3301 0.0058 0.5619; neighbours 1 Li at 1.86 Å, 2 Fe at 1.98–2.17 Å
F ×4 at 0.3022 0.3702 0.7916; neighbours 1 Li at 1.85 Å, 2 Fe at 1.95–2.09 Å
F ×4 at 0.4251 0.7884 0.9312; neighbours 1 Li at 1.84 Å, 2 Fe at 2.05–2.08 Å
F ×4 at 0.4864 0.6003 0.6990; neighbours 1 Li at 1.87 Å, 2 Fe at 1.95–2.12 Å
Volume 160.9 Å³ per formula unit, formation energy -3294 kJ/mol

Mg4Ta2S9O36
Space group P3c1 (No. 158), 102 atoms in the conventional cell
Cell: a = 8.480 Å, c = 22.406 Å
Mg ×2 at 0.3333 0.6667 0.3517; neighbours 6 O at 2.02–2.05 Å
Mg ×2 at 0.3333 0.6667 0.6435; neighbours 6 O at 2.04–2.07 Å
Mg ×2 at 0.0000 0.0000 0.6863; neighbours 6 O at 2.02 Å
Mg ×2 at 0.6667 0.3333 0.0260; neighbours 6 O at 1.99–2.05 Å
Ta ×2 at 0.0000 0.0000 0.9806; neighbours 6 O at 1.90–2.02 Å
Ta ×2 at 0.6667 0.3333 0.3127; neighbours 6 O at 1.89–2.03 Å
S ×6 at 0.6191 0.6725 0.2496; neighbours 4 O at 1.43–1.57 Å
S ×6 at 0.2905 0.9948 0.5848; neighbours 4 O at 1.43–1.57 Å
S ×6 at 0.9513 0.3331 0.9186; neighbours 4 O at 1.43–1.50 Å
O ×6 at 0.5521 0.7261 0.3003; neighbours 1 S at 1.44 Å, 1 Mg at 2.02 Å
O ×6 at 0.1164 0.6191 0.6980; neighbours 1 S at 1.44 Å, 1 Mg at 2.07 Å
O ×6 at 0.2105 0.0424 0.6330; neighbours 1 S at 1.44 Å, 1 Mg at 2.02 Å
O ×6 at 0.8084 0.9925 0.0270; neighbours 1 S at 1.57 Å, 1 Ta at 1.90 Å
O ×6 at 0.8677 0.3442 0.9726; neighbours 1 S at 1.43 Å, 1 Mg at 2.05 Å
O ×6 at 0.4543 0.2700 0.3684; neighbours 1 S at 1.50 Å, 1 Ta at 2.03 Å
O ×6 at 0.3886 0.5001 0.4030; neighbours 1 S at 1.43 Å, 1 Mg at 2.05 Å
O ×6 at 0.2622 0.8132 0.5886; neighbours 1 S at 1.44 Å, 1 Mg at 2.04 Å
O ×6 at 0.9931 0.8004 0.7382; neighbours 1 S at 1.43 Å, 1 Mg at 2.03 Å
O ×6 at 0.9965 0.1838 0.9240; neighbours 1 S at 1.50 Å, 1 Ta at 2.02 Å
O ×6 at 0.6550 0.1316 0.0748; neighbours 1 S at 1.43 Å, 1 Mg at 1.99 Å
O ×6 at 0.6149 0.4927 0.2689; neighbours 1 S at 1.57 Å, 1 Ta at 1.89 Å
Volume 697.6 Å³ per formula unit, formation energy -10085 kJ/mol
Same arrangement of atoms: Zn4Nb2S9O36

Rb2Mo2P2TeO14
Space group Pbcn (No. 60), 84 atoms in the conventional cell
Cell: a = 12.534 Å, b = 8.811 Å, c = 11.242 Å
Rb ×8 at 0.6899 0.0301 0.7154; neighbours 11 O at 2.81–3.74 Å
Te ×4 at 0.0000 0.1316 0.7500; neighbours 4 O at 1.85–2.11 Å
Mo ×8 at 0.8807 0.2580 0.4794; neighbours 6 O at 1.70–2.21 Å
P ×8 at 0.3682 0.6410 0.4967; neighbours 4 O at 1.52–1.54 Å
O ×8 at 0.3686 0.6515 0.6333; neighbours 1 P at 1.54 Å, 1 Te at 2.11 Å, 1 Rb at 3.01 Å
O ×8 at 0.3685 0.5224 0.9532; neighbours 1 P at 1.52 Å, 1 Mo at 2.21 Å, 1 Rb at 2.93 Å
O ×8 at 0.5346 0.7223 0.0564; neighbours 1 P at 1.53 Å, 1 Mo at 2.00 Å, 1 Rb at 3.43 Å
O ×8 at 0.6598 0.3105 0.8446; neighbours 1 Mo at 1.71 Å, 2 Rb at 2.89–3.07 Å
O ×8 at 0.0706 0.2717 0.8445; neighbours 1 Te at 1.85 Å, 1 Mo at 2.07 Å, 2 Rb at 2.81–3.74 Å
O ×8 at 0.2688 0.2749 0.9498; neighbours 1 P at 1.54 Å, 1 Mo at 2.04 Å, 2 Rb at 2.89–3.08 Å
O ×8 at 0.1155 0.4486 0.0440; neighbours 1 Mo at 1.70 Å, 2 Rb at 2.87–3.14 Å
Volume 310.4 Å³ per formula unit, formation energy -4421 kJ/mol